Crystal structures (calculated, from a machine-learned potential, ±0.05 eV per atom)

K4V4H12As6O31
Space group P1 (No. 1), 57 atoms in the conventional cell
Cell: a = 6.531 Å, b = 9.338 Å, c = 12.262 Å, α = 105.38 °, β = 104.24 °, γ = 103.71 °
K ×1 at 0.3185 0.2102 0.9108
K ×1 at 0.6690 0.7900 0.0891
K ×1 at 0.0265 0.7874 0.6579
K ×1 at 0.9552 0.2152 0.3413
V ×1 at 0.8563 0.1327 0.6463
V ×1 at 0.1344 0.8701 0.3524
V ×1 at 0.4429 0.4502 0.2300
V ×1 at 0.5504 0.5524 0.7694
As ×1 at 0.7181 0.9526 0.8566
As ×1 at 0.2669 0.0496 0.1423
As ×1 at 0.3465 0.1751 0.6026
As ×1 at 0.6462 0.8280 0.3959
As ×1 at 0.0595 0.5106 0.8036
As ×1 at 0.9375 0.4917 0.1945
H ×1 at 0.5590 0.7401 0.5884
H ×1 at 0.4537 0.2692 0.4149
H ×1 at 0.4886 0.0275 0.7375
H ×1 at 0.4975 0.9722 0.2585
H ×1 at 0.7972 0.4379 0.9908
H ×1 at 0.2053 0.5635 0.0076
H ×1 at 0.1585 0.8227 0.9855
H ×1 at 0.8357 0.1827 0.0119
H ×1 at 0.5018 0.5600 0.5354
H ×1 at 0.6708 0.4020 0.4359
H ×1 at 0.1054 0.5011 0.5689
H ×1 at 0.0737 0.5702 0.4675
O ×1 at 0.8723 0.3881 0.0415
O ×1 at 0.1547 0.6216 0.9567
O ×1 at 0.2861 0.2231 0.1296
O ×1 at 0.6929 0.7797 0.8715
O ×1 at 0.1883 0.9335 0.9941
O ×1 at 0.7912 0.0715 0.0035
O ×1 at 0.1538 0.7887 0.4530
O ×1 at 0.8334 0.2104 0.5441
O ×1 at 0.8404 0.5573 0.7428
O ×1 at 0.1583 0.4525 0.2647
O ×1 at 0.1509 0.0973 0.6563
O ×1 at 0.8417 0.9078 0.3430
O ×1 at 0.0213 0.3262 0.7974
O ×1 at 0.9690 0.6764 0.2024
O ×1 at 0.6085 0.6376 0.3705
O ×1 at 0.3911 0.3661 0.6274
O ×1 at 0.2542 0.5863 0.7501
O ×1 at 0.7276 0.4049 0.2334
O ×1 at 0.5766 0.4857 0.8796
O ×1 at 0.4090 0.5162 0.1197
O ×1 at 0.7069 0.9045 0.5448
O ×1 at 0.2846 0.0981 0.4536
O ×1 at 0.5163 0.6438 0.6063
O ×1 at 0.5098 0.3624 0.3957
O ×1 at 0.8910 0.0158 0.7890
O ×1 at 0.0967 0.9848 0.2106
O ×1 at 0.4597 0.9601 0.7887
O ×1 at 0.5246 0.0379 0.2059
O ×1 at 0.5712 0.1407 0.6791
O ×1 at 0.4195 0.8610 0.3197
O ×1 at 0.9947 0.4973 0.4981
Volume 661.3 Å³ per formula unit, formation energy -98.18 eV per formula unit

---

Li4CoO3F
Space group P1 (No. 1), 18 atoms in the conventional cell
Cell: a = 5.160 Å, b = 5.330 Å, c = 7.613 Å, α = 70.12 °, β = 84.00 °, γ = 65.39 °
Li ×1 at 0.2450 0.7683 0.0039
Li ×1 at 0.7212 0.5858 0.2211
Li ×1 at 0.7703 0.1012 0.4219
Li ×1 at 0.2486 0.4783 0.4478
Li ×1 at 0.7675 0.4789 0.5662
Li ×1 at 0.2274 0.8929 0.5757
Li ×1 at 0.2743 0.4071 0.7850
Li ×1 at 0.7494 0.2629 0.9911
Co ×1 at 0.2747 0.1946 0.2042
Co ×1 at 0.6932 0.8488 0.7602
O ×1 at 0.1569 0.1610 0.0073
O ×1 at 0.5099 0.3691 0.1982
O ×1 at 0.0272 0.2864 0.3948
O ×1 at 0.5579 0.2246 0.6320
O ×1 at 0.9792 0.6975 0.6011
O ×1 at 0.4802 0.6426 0.8086
F ×1 at 0.4698 0.7806 0.3769
F ×1 at 0.8475 0.8194 0.0042
Volume 89.4 Å³ per formula unit, formation energy -18.16 eV per formula unit

---

ErHP4O12
Space group P2_1/c (No. 14), 72 atoms in the conventional cell
Cell: a = 13.579 Å, b = 7.062 Å, c = 9.529 Å, β = 101.01 °
Er ×4 at 0.7703 0.9453 0.9398
P ×4 at 0.8886 0.2121 0.7038
P ×4 at 0.9046 0.6021 0.7886
P ×4 at 0.5989 0.3256 0.8755
P ×4 at 0.6007 0.6546 0.6882
H ×4 at 0.7094 0.1310 0.5574
O ×4 at 0.8844 0.6403 0.6325
O ×4 at 0.8658 0.0457 0.7873
O ×4 at 0.5007 0.2317 0.9082
O ×4 at 0.6669 0.1893 0.8265
O ×4 at 0.8095 0.2736 0.5808
O ×4 at 0.9868 0.1774 0.6409
O ×4 at 0.8342 0.6690 0.8782
O ×4 at 0.6624 0.5786 0.5898
O ×4 at 0.5552 0.4794 0.7629
O ×4 at 0.6409 0.7958 0.7977
O ×4 at 0.9182 0.3796 0.8140
O ×4 at 0.6449 0.0690 0.5139
Volume 224.2 Å³ per formula unit, formation energy -47.27 eV per formula unit